Crystal structures (calculated, from a machine-learned potential, ±5 kJ/mol per atom)

### AgPbBiTe3
Space group Imm2 (No. 44), 12 atoms in the conventional cell
Cell: a = 4.394 Å, b = 6.245 Å, c = 13.110 Å
Ag ×2 at 0.0000 0.0000 0.9979; neighbours 6 Te at 2.97–3.12 Å
Bi ×2 at 0.0000 0.0000 0.6716; neighbours 6 Te at 3.09–3.16 Å
Te ×2 at 0.5000 0.0000 0.5055; neighbours 2 Bi at 3.09 Å, 2 Ag at 3.12 Å, 2 Pb at 3.22 Å
Te ×2 at 0.5000 0.0000 0.8451; neighbours 2 Ag at 2.97 Å, 2 Pb at 3.13 Å, 2 Bi at 3.16 Å
Te ×2 at 0.0000 0.5000 0.6532; neighbours 2 Ag at 3.00 Å, 2 Bi at 3.13 Å, 2 Pb at 3.16 Å
Pb ×2 at 0.5000 0.5000 0.8264; neighbours 6 Te at 3.13–3.22 Å
Volume 179.9 Å³ per formula unit, formation energy -106 kJ/mol

---

### YBiTe3
Space group R3m (No. 160), 15 atoms in the conventional cell
Cell: a = 4.335 Å, c = 30.696 Å
Y ×3 at 0.0000 0.0000 0.3992; neighbours 6 Te at 2.99–3.13 Å, 6 Y at 4.34 Å
Bi ×3 at 0.0000 0.0000 0.5992; neighbours 6 Te at 3.02–3.34 Å
Te ×3 at 0.6667 0.3333 0.3381; neighbours 3 Y at 3.13 Å, 3 Bi at 3.34 Å
Te ×3 at 0.6667 0.3333 0.5441; neighbours 3 Bi at 3.02 Å
Te ×3 at 0.3333 0.6667 0.4528; neighbours 3 Y at 2.99 Å
Volume 166.5 Å³ per formula unit, formation energy -433 kJ/mol
Same arrangement of atoms: SmBiTe3, DySbTe3, LuBiTe3, SmSbTe3

---

### LaRuSi3
Space group I4mm (No. 107), 10 atoms in the conventional cell
Cell: a = 4.240 Å, c = 9.948 Å
La ×2 at 0.0000 0.0000 0.0009; neighbours 12 Si at 3.10–3.35 Å, 5 Ru at 3.38–3.42 Å, 4 La at 4.24 Å
Si ×2 at 0.5000 0.5000 0.0813; neighbours 1 Ru at 2.36 Å, 4 Si at 2.64 Å, 4 La at 3.10 Å
Si ×4 at 0.0000 0.5000 0.2397; neighbours 2 Ru at 2.36 Å, 2 Si at 2.64 Å, 4 La at 3.18–3.35 Å
Ru ×2 at 0.0000 0.0000 0.3445; neighbours 5 Si at 2.36 Å, 5 La at 3.38–3.42 Å
Volume 89.4 Å³ per formula unit, formation energy -335 kJ/mol
Same arrangement of atoms: SrIrGe3, SmCoSi3, ThOsSi3, PrRhGe3

---

### MgV4O6F6
Space group P1 (No. 1), 17 atoms in the conventional cell
Cell: a = 5.014 Å, b = 5.083 Å, c = 9.303 Å, α = 75.47 °, β = 76.31 °, γ = 61.59 °
Mg ×1 at 0.5924 0.6201 0.1936; neighbours 3 F at 1.95–2.12 Å, 3 O at 1.98–2.17 Å
V ×1 at 0.0282 0.0335 0.9861; neighbours 3 O at 1.64–2.07 Å, 3 F at 1.93–2.15 Å
V ×1 at 0.7524 0.7590 0.7579; neighbours 3 O at 1.62–1.99 Å, 3 F at 1.93–2.00 Å
V ×1 at 0.4811 0.4477 0.5160; neighbours 3 O at 1.63–2.34 Å, 3 F at 1.91–2.04 Å
V ×1 at 0.2826 0.2153 0.2657; neighbours 3 O at 1.63–1.98 Å, 3 F at 1.96–2.28 Å
O ×1 at 0.7924 0.9349 0.8688; neighbours 2 V at 1.62–2.07 Å
O ×1 at 0.9779 0.3468 0.8666; neighbours 2 V at 1.64–1.98 Å
O ×1 at 0.4785 0.8917 0.3651; neighbours 2 V at 1.63–2.34 Å, 1 Mg at 2.17 Å
O ×1 at 0.5154 0.1257 0.6196; neighbours 2 V at 1.63–1.99 Å
O ×1 at 0.2583 0.0101 0.1173; neighbours 2 V at 1.82–1.98 Å, 1 Mg at 1.98 Å
O ×1 at 0.2964 0.4974 0.3540; neighbours 2 V at 1.85 Å, 1 Mg at 2.05 Å
F ×1 at 0.7086 0.5373 0.6222; neighbours 2 V at 1.93–2.00 Å
F ×1 at 0.6349 0.2670 0.1199; neighbours 1 Mg at 1.98 Å, 2 V at 2.04 Å
F ×1 at 0.8610 0.3052 0.3606; neighbours 2 V at 1.96–2.04 Å, 1 Mg at 2.12 Å
F ×1 at 0.9805 0.6423 0.1206; neighbours 1 Mg at 1.95 Å, 2 V at 2.15–2.28 Å
F ×1 at 0.1148 0.7281 0.6175; neighbours 2 V at 1.91–1.93 Å
F ×1 at 0.3821 0.7467 0.8772; neighbours 2 V at 1.93 Å
Volume 200.0 Å³ per formula unit, formation energy -4583 kJ/mol